# Polymorphs of MgCd2Bi2O6 (computed, from a machine-learned potential, ±1.7 kcal/mol)

1) R-3, 169.5 Å³ per formula unit, relative energy 0.0 kcal/mol
   Mg: 6 O at 2.14 Å
   Cd: 6 O at 2.19–2.53 Å
   Bi: 3 O at 2.08 Å
   O: 1 Bi at 2.08 Å, 1 Mg at 2.14 Å, 2 Cd at 2.19–2.53 Å
2) P1, 163.0 Å³ per formula unit, relative energy 9.3 kcal/mol
   Mg: 5 O at 1.98–2.13 Å
   Cd: 4 to 5 O at 2.19–2.58 Å
   Bi: 5 O at 2.11–2.90 Å
   O: 1 to 2 Bi at 2.11–2.90 Å, 1 to 2 Cd at 2.19–2.58 Å, 0 to 1 Mg at 1.98–2.13 Å
3) R3, 164.0 Å³ per formula unit, relative energy 22.2 kcal/mol
   Mg: 3 O at 1.92 Å
   Cd: 6 O at 2.29–2.43 Å
   Bi: 3 to 6 O at 2.12–2.42 Å
   O: 1 to 2 Bi at 2.12–2.42 Å, 2 Cd at 2.29–2.43 Å, 0 to 1 Mg at 1.92 Å


# Polymorphs of MgCd2Cl6O12 (±3 kcal/mol)

a) Fdd2, 413.4 Å³ per formula unit, energy above the lowest 0.0 kcal/mol; a = 15.434 Å, b = 28.722 Å, c = 7.460 Å
   Mg: 4 O at 1.93–1.99 Å
   Cd: 1 O at 2.26 Å, 4 Cl at 2.46–2.79 Å
   Cl: 1 to 2 Cd at 2.46–2.79 Å, 0 to 1 O at 1.65–1.67 Å
   O: 0 to 1 O at 1.21 Å, 0 to 1 Cl at 1.65–1.67 Å, 0 to 1 Mg at 1.93–1.99 Å, 0 to 1 Cd at 2.26 Å

b) P1, 433.6 Å³ per formula unit, energy above the lowest 25.4 kcal/mol; a = 6.840 Å, b = 9.548 Å, c = 13.790 Å, α = 87.5 °, β = 83.3 °, γ = 75.9 °
   Mg: 4 O at 1.89–2.31 Å, 1 to 2 Cl at 2.38–2.81 Å
   Cd: 3 to 5 Cl at 2.43–2.84 Å, 0 to 1 O at 2.18–2.22 Å
   Cl: 0 to 1 Mg at 2.38–2.81 Å, 0 to 2 Cd at 2.43–2.84 Å, 0 to 1 O at 1.65–1.70 Å
   O: 0 to 2 O at 1.21–1.30 Å, 0 to 1 Cl at 1.65–1.70 Å, 0 to 1 Mg at 1.89–2.31 Å, 0 to 1 Cd at 2.18–2.22 Å


# Polymorphs of MgCd2Co2O6 (±7 meV/atom)

1) R3, 115.0 Å³ per formula unit, relative energy 1 meV/atom
   Mg: 6 O at 2.06–2.09 Å
   Cd: 6 O at 2.18–2.43 Å
   Cd: 3 O at 2.11 Å
   Co: 6 O at 1.93–1.98 Å, 1 Co at 2.52 Å
   Co: 6 O at 1.90–1.98 Å, 1 Co at 2.52 Å
   O: 2 Co at 1.90–1.93 Å, 1 Mg at 2.06 Å, 1 Cd at 2.18 Å
   O: 2 Co at 1.98 Å, 1 Mg at 2.09 Å, 2 Cd at 2.11–2.43 Å
2) R-3, 115.5 Å³ per formula unit, relative energy 23 meV/atom
   Mg: 6 O at 2.03 Å
   Cd: 6 O at 2.28–2.37 Å, 3 Cd at 2.88 Å
   Co: 6 O at 1.93–1.96 Å
   O: 2 Co at 1.93–1.96 Å, 1 Mg at 2.03 Å, 2 Cd at 2.28–2.37 Å
3) R-3, 113.4 Å³ per formula unit, relative energy 0 meV/atom
   Mg: 6 O at 2.06 Å
   Cd: 6 O at 2.13–2.57 Å
   Co: 6 O at 1.93–1.96 Å
   O: 2 Co at 1.93–1.96 Å, 1 Mg at 2.06 Å, 2 Cd at 2.13–2.57 Å


# Polymorphs of MgCd2Fe4O8 (±10 kJ/mol)

a) C2, 197.3 Å³ per formula unit, energy above the lowest 365.4 kJ/mol; a = 8.252 Å, b = 8.445 Å, c = 6.896 Å, β = 124.8 °
   Mg: 4 O at 1.94 Å
   Cd: 4 O at 2.18–2.32 Å
   Fe: 5 O at 1.92–2.14 Å, 1 to 2 Fe at 2.42–2.65 Å
   O: 2 to 3 Fe at 1.92–2.14 Å, 1 Cd at 2.18–2.32 Å, 0 to 1 Mg at 1.94 Å

b) Imm2, 175.6 Å³ per formula unit, energy above the lowest 119.9 kJ/mol; a = 5.979 Å, b = 6.299 Å, c = 9.324 Å
   Mg: 4 O at 1.95–2.04 Å
   Cd: 4 O at 2.08–2.27 Å
   Fe: 5 to 6 O at 1.95–2.16 Å, 0 to 1 Fe at 2.56 Å
   O: 0 to 1 Mg at 1.95–2.04 Å, 2 to 3 Fe at 1.95–2.16 Å, 1 Cd at 2.08–2.27 Å

c) Cm, 170.6 Å³ per formula unit, energy above the lowest 0.0 kJ/mol; a = 10.418 Å, b = 6.020 Å, c = 7.481 Å, β = 133.3 °
   Mg: 6 O at 2.02–2.17 Å
   Cd: 4 to 6 O at 2.02–2.44 Å
   Fe: 4 to 6 O at 1.91–2.14 Å
   O: 2 to 3 Fe at 1.91–2.14 Å, 0 to 2 Cd at 2.02–2.44 Å, 0 to 1 Mg at 2.02–2.17 Å